## Crystal structures (computed, machine-learned potential, ±0.05 eV/atom)

CaNi2
Space group Fd-3m (No. 227), 24 atoms in the conventional cell, origin choice 2
Cell: a = 7.191 Å
Ca ×8 at 0.1250 0.6250 0.6250; neighbours 12 Ni at 2.98 Å, 4 Ca at 3.11 Å
Ni ×16 at 0.2500 0.5000 0.2500; neighbours 6 Ni at 2.54 Å, 6 Ca at 2.98 Å
Volume 46.5 Å³ per formula unit, formation energy -0.129 eV/atom

CaNi3
Space group R-3m (No. 166), 36 atoms in the conventional cell
Cell: a = 4.993 Å, c = 24.181 Å
Ca ×6 at 0.0000 0.0000 0.8599; neighbours 12 Ni at 2.88–3.08 Å, 4 Ca at 3.16–3.39 Å
Ca ×3 at 0.0000 0.0000 0.0000; neighbours 18 Ni at 2.88–3.17 Å, 2 Ca at 3.39 Å
Ni ×18 at 0.9981 0.4991 0.9192; neighbours 7 Ni at 2.41–2.52 Å, 5 Ca at 2.88–3.17 Å
Ni ×6 at 0.0000 0.0000 0.6676; neighbours 9 Ni at 2.41–2.88 Å, 3 Ca at 2.88 Å
Ni ×3 at 0.6667 0.3333 0.8333; neighbours 6 Ni at 2.52 Å, 6 Ca at 2.95 Å
Volume 58.0 Å³ per formula unit, formation energy -0.110 eV/atom

Ca2Ni7
Space group R-3m (No. 166), 54 atoms in the conventional cell
Cell: a = 4.968 Å, c = 35.883 Å
Ca ×6 at 0.6667 0.3333 0.2820; neighbours 18 Ni at 2.87–3.23 Å, 2 Ca at 3.47–3.68 Å
Ca ×6 at 0.6667 0.3333 0.1852; neighbours 12 Ni at 2.86–3.09 Å, 4 Ca at 3.16–3.47 Å
Ni ×3 at 0.3333 0.6667 0.1667; neighbours 6 Ni at 2.52 Å, 6 Ca at 2.94 Å
Ni ×6 at 0.6667 0.3333 0.0550; neighbours 9 Ni at 2.41–2.87 Å, 3 Ca at 2.87 Å
Ni ×6 at 0.3333 0.6667 0.2789; neighbours 9 Ni at 2.42–2.87 Å, 3 Ca at 2.87 Å
Ni ×9 at 0.5000 0.0000 0.0000; neighbours 8 Ni at 2.42–2.48 Å, 4 Ca at 3.09 Å
Ni ×18 at 0.6656 0.8328 0.2245; neighbours 7 Ni at 2.41–2.52 Å, 5 Ca at 2.86–3.23 Å
Volume 127.9 Å³ per formula unit, formation energy -0.096 eV/atom

CaNi
Space group Pm-3m (No. 221), 2 atoms in the conventional cell
Cell: a = 3.429 Å
Ca ×1 at 0.5000 0.5000 0.5000; neighbours 8 Ni at 2.97 Å, 6 Ca at 3.43 Å
Ni ×1 at 0.0000 0.0000 0.0000; neighbours 8 Ca at 2.97 Å
Volume 40.3 Å³ per formula unit, formation energy 0.087 eV/atom

CaNi2O4
Space group P1 (No. 1), 42 atoms in the conventional cell
Cell: a = 5.996 Å, b = 6.083 Å, c = 14.596 Å, α = 87.29 °, β = 88.75 °, γ = 61.46 °
Ca ×1 at 0.1436 0.6753 0.0405; neighbours 4 O at 2.19–2.23 Å
Ca ×1 at 0.5100 0.9838 0.3898; neighbours 4 O at 2.11–2.15 Å
Ca ×1 at 0.4857 0.0151 0.9973; neighbours 6 O at 2.27–2.32 Å
Ca ×1 at 0.8348 0.3233 0.7373; neighbours 7 O at 2.11–3.13 Å
Ca ×1 at 0.1536 0.6711 0.2819; neighbours 6 O at 2.15–3.14 Å
Ca ×1 at 0.5259 0.9805 0.6314; neighbours 5 O at 2.14–3.08 Å
Ni ×1 at 0.6478 0.1722 0.1730; neighbours 6 O at 1.86–2.25 Å
Ni ×1 at 0.6445 0.6749 0.1731; neighbours 6 O at 1.88–2.28 Å
Ni ×1 at 0.0171 0.4826 0.5023; neighbours 6 O at 1.87–2.16 Å
Ni ×1 at 0.1504 0.1720 0.1718; neighbours 6 O at 1.87–2.15 Å
Ni ×1 at 0.8326 0.3231 0.3339; neighbours 6 O at 1.87–2.17 Å
Ni ×1 at 0.0136 0.9926 0.5016; neighbours 6 O at 1.85–2.31 Å
Ni ×1 at 0.3228 0.8461 0.8276; neighbours 6 O at 1.99–2.18 Å
Ni ×1 at 0.5209 0.4843 0.5014; neighbours 6 O at 1.88–2.15 Å
Ni ×1 at 0.8447 0.8219 0.8258; neighbours 6 O at 1.89–2.34 Å
Ni ×1 at 0.1796 0.6634 0.6586; neighbours 6 O at 1.82–1.94 Å
Ni ×1 at 0.3388 0.3514 0.8278; neighbours 6 O at 1.89–2.15 Å
Ni ×1 at 0.8300 0.3506 0.9550; neighbours 4 O at 1.82–1.90 Å
O ×1 at 0.3377 0.3027 0.1079; neighbours 2 Ni at 1.87–1.89 Å, 2 Ca at 2.19–2.27 Å
O ×1 at 0.4701 0.9996 0.2461; neighbours 3 Ni at 2.00–2.07 Å, 1 Ca at 2.11 Å
O ×1 at 0.7821 0.8657 0.1131; neighbours 2 Ni at 1.89 Å, 3 Ca at 2.19–3.14 Å
O ×1 at 0.3266 0.8581 0.1115; neighbours 2 Ni at 1.91–1.93 Å, 3 Ca at 2.20–3.05 Å
O ×1 at 0.9506 0.4724 0.2402; neighbours 3 Ni at 1.91–1.95 Å, 1 Ca at 2.20 Å
O ×1 at 0.7012 0.5839 0.4150; neighbours 3 Ni at 1.87–2.12 Å, 1 Ca at 2.15 Å
O ×1 at 0.5412 0.4638 0.2370; neighbours 3 Ni at 1.86–2.09 Å, 1 Ca at 2.15 Å
O ×1 at 0.8309 0.3438 0.0798; neighbours 4 Ni at 1.82–2.28 Å
O ×1 at 0.1283 0.1911 0.4373; neighbours 3 Ni at 1.86–2.17 Å, 1 Ca at 2.14 Å
O ×1 at 0.8252 0.3556 0.5725; neighbours 3 Ni at 1.91–2.24 Å, 1 Ca at 2.40 Å
O ×1 at 0.9473 0.0714 0.2452; neighbours 3 Ni at 1.90–1.92 Å, 1 Ca at 2.19 Å
O ×1 at 0.7332 0.1572 0.4260; neighbours 3 Ni at 1.85–2.12 Å, 1 Ca at 2.15 Å
O ×1 at 0.3008 0.8235 0.5734; neighbours 3 Ni at 1.85–2.15 Å, 1 Ca at 2.19 Å
O ×1 at 0.0078 0.9288 0.7355; neighbours 3 Ni at 1.86–2.18 Å, 1 Ca at 2.11 Å
O ×1 at 0.9076 0.7781 0.5693; neighbours 3 Ni at 1.90–1.94 Å, 1 Ca at 2.21 Å
O ×1 at 0.2114 0.6113 0.4329; neighbours 3 Ni at 1.92–2.31 Å, 1 Ca at 2.22 Å
O ×1 at 0.1603 0.6550 0.8883; neighbours 3 Ni at 1.89–2.01 Å, 1 Ca at 2.23 Å
O ×1 at 0.4412 0.5776 0.7376; neighbours 3 Ni at 1.82–2.15 Å, 2 Ca at 2.12–3.08 Å
O ×1 at 0.3461 0.3821 0.5869; neighbours 3 Ni at 1.87–2.16 Å, 1 Ca at 2.22 Å
O ×1 at 0.0655 0.5040 0.7420; neighbours 3 Ni at 1.84–2.17 Å, 1 Ca at 2.14 Å
O ×1 at 0.6541 0.2057 0.8974; neighbours 3 Ni at 1.90–2.34 Å, 2 Ca at 2.32–2.76 Å
O ×1 at 0.5105 0.0290 0.7760; neighbours 3 Ni at 1.91–2.04 Å, 1 Ca at 2.14 Å
O ×1 at 0.1466 0.1740 0.8978; neighbours 3 Ni at 1.88–2.14 Å, 2 Ca at 2.30–2.86 Å
O ×1 at 0.6770 0.6814 0.9014; neighbours 3 Ni at 1.90–2.15 Å, 2 Ca at 2.32–3.13 Å
Volume 77.8 Å³ per formula unit, formation energy -1.621 eV/atom

CaNi4O9
Space group P2/c (No. 13), 28 atoms in the conventional cell
Cell: a = 7.973 Å, b = 5.783 Å, c = 11.363 Å, β = 132.37 °
Ca ×2 at 0.5000 0.1817 0.2500; neighbours 8 O at 2.31–2.68 Å
Ni ×4 at 0.8588 0.5750 0.3418; neighbours 5 O at 1.95–2.01 Å
Ni ×4 at 0.2932 0.4850 0.4587; neighbours 5 O at 1.83–2.02 Å
O ×2 at 0.0000 0.5244 0.2500; neighbours 4 Ni at 1.92–2.01 Å
O ×4 at 0.6885 0.1688 0.9585; neighbours 1 O at 1.33 Å, 1 Ni at 2.02 Å, 1 Ca at 2.68 Å
O ×4 at 0.2612 0.1566 0.6316; neighbours 1 O at 1.33 Å, 1 Ni at 1.95 Å, 1 Ca at 2.41 Å
O ×4 at 0.4098 0.4255 0.3642; neighbours 3 Ni at 1.87–2.01 Å, 1 Ca at 2.33 Å
O ×4 at 0.1790 0.3790 0.0380; neighbours 3 Ni at 1.83–1.97 Å, 1 Ca at 2.31 Å
Volume 193.6 Å³ per formula unit, formation energy -1.008 eV/atom

CaNi2O4
Space group P-1 (No. 2), 7 atoms in the conventional cell
Cell: a = 3.070 Å, b = 4.839 Å, c = 5.505 Å, α = 97.63 °, β = 103.50 °, γ = 94.17 °
Ca ×1 at 0.0000 0.0000 0.5000; neighbours 6 O at 2.30–2.34 Å
Ni ×2 at 0.2529 0.7448 0.9964; neighbours 6 O at 1.85–2.22 Å
O ×2 at 0.1288 0.3864 0.8122; neighbours 3 Ni at 1.85–2.13 Å, 1 Ca at 2.31 Å
O ×2 at 0.6228 0.8998 0.7992; neighbours 3 Ni at 1.89–2.22 Å, 2 Ca at 2.30–2.34 Å
Volume 78.4 Å³ per formula unit, formation energy -1.667 eV/atom

CaNi2O4
Space group R3m (No. 160), 42 atoms in the conventional cell
Cell: a = 5.956 Å, c = 15.619 Å
Ca ×3 at 0.0000 0.0000 0.9871; neighbours 4 O at 2.15–2.20 Å
Ca ×3 at 0.6667 0.3333 0.7077; neighbours 6 O at 2.26–2.29 Å
Ni ×3 at 0.0000 0.0000 0.7677; neighbours 4 O at 1.79–1.95 Å
Ni ×9 at 0.4933 0.5067 0.8698; neighbours 5 O at 1.84–2.03 Å
O ×9 at 0.8231 0.6462 0.8120; neighbours 3 Ni at 1.93–1.95 Å, 1 Ca at 2.29 Å
O ×3 at 0.6667 0.3333 0.9865; neighbours 1 Ni at 1.79 Å
O ×3 at 0.3333 0.6667 0.7946; neighbours 3 Ni at 2.03 Å, 1 Ca at 2.20 Å
O ×9 at 0.1901 0.8099 0.9314; neighbours 2 Ni at 1.84 Å, 2 Ca at 2.15–2.26 Å
Volume 80.0 Å³ per formula unit, formation energy -1.556 eV/atom